## Relaxed crystal structures (calculated, machine-learned potential, ±0.05 eV/atom)

PtBi2
Space group Pa-3 (No. 205), 12 atoms in the conventional cell
Cell: a = 6.680 Å
Bi ×8 at 0.3709 0.3709 0.3709
Pt ×4 at 0.0000 0.0000 0.0000
Volume 74.5 Å³ per formula unit, formation energy -0.222 eV/atom

---

PtBi2
Space group Pbca (No. 61), 24 atoms in the conventional cell
Cell: a = 6.713 Å, b = 6.788 Å, c = 13.335 Å
Bi ×8 at 0.3725 0.5396 0.6854
Bi ×8 at 0.6383 0.8072 0.5651
Pt ×8 at 0.5023 0.6683 0.8706
Volume 76.0 Å³ per formula unit, formation energy -0.216 eV/atom

---

Pt3Bi
Space group Pm-3m (No. 221), 4 atoms in the conventional cell
Cell: a = 4.088 Å
Bi ×1 at 0.0000 0.0000 0.0000
Pt ×3 at 0.0000 0.5000 0.5000
Volume 68.3 Å³ per formula unit, formation energy 0.082 eV/atom

---

Pt2Bi3Sb
Space group P2_1 (No. 4), 12 atoms in the conventional cell
Cell: a = 6.617 Å, b = 6.615 Å, c = 6.617 Å, β = 91.19 °
Bi ×2 at 0.6201 0.1276 0.3692
Bi ×2 at 0.3755 0.1280 0.8716
Bi ×2 at 0.8816 0.8705 0.6296
Sb ×2 at 0.1240 0.8727 0.1241
Pt ×2 at 0.7520 0.4952 0.5104
Pt ×2 at 0.2385 0.5060 0.9996
Volume 144.8 Å³ per formula unit, formation energy -0.291 eV/atom

---

Pt2BiSb
Space group P-6m2 (No. 187), 4 atoms in the conventional cell
Cell: a = 4.214 Å, c = 5.514 Å
Bi ×1 at 0.6667 0.3333 0.5000
Sb ×1 at 0.0000 0.0000 0.0000
Pt ×2 at 0.3333 0.6667 0.2446
Volume 84.8 Å³ per formula unit, formation energy -0.263 eV/atom

---

PtBiSb
Space group P2_13 (No. 198), 12 atoms in the conventional cell
Cell: a = 6.551 Å
Bi ×4 at 0.6283 0.3717 0.8717
Sb ×4 at 0.3738 0.6262 0.1262
Pt ×4 at 0.9905 0.0095 0.5095
Volume 70.3 Å³ per formula unit, formation energy -0.368 eV/atom

---

BiPtSe
Space group P2_13 (No. 198), 12 atoms in the conventional cell
Cell: a = 6.420 Å
Bi ×4 at 0.6300 0.1300 0.3700
Pt ×4 at 0.9868 0.4868 0.0132
Se ×4 at 0.3788 0.8788 0.6212
Volume 66.1 Å³ per formula unit, formation energy -0.319 eV/atom

---

Tb5Pt2Bi
Space group I4/mcm (No. 140), 32 atoms in the conventional cell
Cell: a = 7.818 Å, c = 13.424 Å
Tb ×4 at 0.5000 0.5000 0.5000
Tb ×16 at 0.1569 0.6569 0.1370
Bi ×4 at 0.0000 0.0000 0.2500
Pt ×8 at 0.6375 0.1375 0.0000
Volume 205.1 Å³ per formula unit, formation energy -0.974 eV/atom